Crystal structures (calculated, ±0.03 eV per atom)

LiLaO2
Space group P2_1/c (No. 14), 16 atoms in the conventional cell
Cell: a = 5.837 Å, b = 6.188 Å, c = 5.859 Å, β = 101.92 °
Li ×4; neighbours 4 O at 1.90–2.13 Å
La ×4; neighbours 7 O at 2.41–2.55 Å
O ×4; neighbours 2 Li at 2.13 Å, 4 La at 2.48–2.55 Å
O ×4; neighbours 2 Li at 1.90–2.00 Å, 3 La at 2.41–2.50 Å
Volume 51.8 Å³ per formula unit, formation energy -12.34 eV per formula unit

NaFeF3
Space group Pnma (No. 62), 20 atoms in the conventional cell
Cell: a = 5.601 Å, b = 7.867 Å, c = 5.406 Å
Na ×4; neighbours 8 F at 2.25–2.82 Å
Fe ×4; neighbours 6 F at 2.00–2.10 Å
F ×4; neighbours 2 Fe at 2.08 Å, 2 Na at 2.25–2.30 Å
F ×8; neighbours 2 Fe at 2.00–2.10 Å, 3 Na at 2.29–2.82 Å
Volume 59.5 Å³ per formula unit, formation energy -13.47 eV per formula unit